Polymorphs of CrNb2Se4 (calculated, ±5 kJ/mol)

a) C2/m, 134.7 Å³ per formula unit, relative energy 0.0 kJ/mol; a = 13.604 Å, b = 3.478 Å, c = 6.285 Å, β = 115.1 °
   Nb (0.743, 0.000, 0.680): 6 Se at 2.55–2.80 Å
   Cr (0.000, 0.000, 0.000): 6 Se at 2.55–2.59 Å
   Se (0.600, 0.500, 0.447): 1 Cr at 2.55 Å, 3 Nb at 2.55–2.58 Å
   Se (0.636, 0.000, 0.976): 2 Cr at 2.59 Å, 3 Nb at 2.72–2.80 Å
b) P6_3/mmc, 140.5 Å³ per formula unit, relative energy 133.3 kJ/mol; a = 7.155 Å, c = 12.678 Å
   Nb (0.529, 0.057, 0.250): 1 Cr at 2.42 Å, 6 Se at 2.57–2.75 Å
   Nb (0.000, 0.000, 0.750): 6 Se at 2.63 Å
   Cr (0.000, 0.000, 0.000): 6 Se at 2.64 Å
   Cr (0.333, 0.667, 0.250): 3 Nb at 2.42 Å, 6 Se at 2.57 Å
   Se (0.170, 0.340, 0.375): 2 Cr at 2.57–2.64 Å, 3 Nb at 2.63–2.75 Å
   Se (0.667, 0.333, 0.401): 3 Nb at 2.57 Å

---

Polymorphs of NbSe4 (±3 kJ/mol)

1) P4/ncc, 109.1 Å³ per formula unit, energy above the lowest 0.0 kJ/mol; a = 8.285 Å, c = 19.065 Å; origin choice 2
   Nb (0.250, 0.250, 0.758): 8 Se at 2.64–2.73 Å
   Nb (0.250, 0.250, 0.416): 8 Se at 2.69 Å
   Nb (0.750, 0.750, 0.925): 8 Se at 2.63–2.72 Å
   Se (0.506, 0.648, 0.001): 1 Se at 2.46 Å, 2 Nb at 2.63–2.69 Å
   Se (0.521, 0.644, 0.333): 1 Se at 2.48 Å, 2 Nb at 2.72 Å
   Se (0.502, 0.655, 0.665): 1 Se at 2.48 Å, 2 Nb at 2.64–2.69 Å

2) P4/mcc, 108.5 Å³ per formula unit, energy above the lowest 0.5 kJ/mol; a = 5.856 Å, c = 6.326 Å
   Nb (0.500, 0.500, 0.750): 8 Se at 2.68 Å
   Se (0.843, 0.640, 0.500): 1 Se at 2.46 Å, 2 Nb at 2.68 Å